Crystal structures (calculated, ±0.05 eV/atom)

Rb3As11
Space group Pbcn (No. 60), 56 atoms in the conventional cell
Cell: a = 11.077 Å, b = 15.144 Å, c = 10.646 Å
Rb ×4 at 0.5000 0.8036 0.7500; neighbours 9 As at 3.42–3.93 Å, 6 Rb at 4.76–5.47 Å
Rb ×8 at 0.7757 0.0173 0.9080; neighbours 9 As at 3.47–4.07 Å, 6 Rb at 4.76–5.47 Å
As ×8 at 0.6872 0.2421 0.7263; neighbours 3 As at 2.46 Å, 2 Rb at 3.60–4.04 Å
As ×8 at 0.6125 0.2141 0.9406; neighbours 3 As at 2.39–2.46 Å, 2 Rb at 3.50–3.53 Å
As ×8 at 0.5819 0.3807 0.6735; neighbours 3 As at 2.39–2.47 Å, 3 Rb at 3.59–4.07 Å
As ×8 at 0.5751 0.1337 0.5993; neighbours 3 As at 2.40–2.46 Å, 2 Rb at 3.78–3.93 Å
As ×8 at 0.9673 0.1482 0.5125; neighbours 2 As at 2.39 Å, 3 Rb at 3.47–3.57 Å
As ×4 at 0.5000 0.0297 0.7500; neighbours 2 As at 2.40 Å, 3 Rb at 3.42–3.49 Å
Volume 446.4 Å³ per formula unit, formation energy -0.296 eV/atom

---

LiNiBO3
Space group Cc (No. 9), 48 atoms in the conventional cell
Cell: a = 5.234 Å, b = 8.644 Å, c = 9.756 Å, β = 91.79 °
Li ×4 at 0.3410 0.9910 0.8376; neighbours 4 O at 1.87–2.03 Å
Li ×4 at 0.6593 0.0006 0.5868; neighbours 4 O at 1.87–2.01 Å
Ni ×4 at 0.3479 0.3320 0.3693; neighbours 5 O at 1.98–2.06 Å
Ni ×4 at 0.6590 0.3312 0.1184; neighbours 5 O at 1.98–2.07 Å
B ×4 at 0.3323 0.3315 0.8725; neighbours 3 O at 1.37–1.39 Å
B ×4 at 0.6711 0.3267 0.6232; neighbours 3 O at 1.36–1.39 Å
O ×4 at 0.7837 0.8137 0.1604; neighbours 1 B at 1.39 Å, 1 Li at 1.87 Å, 2 Ni at 2.02–2.06 Å
O ×4 at 0.4180 0.3286 0.5782; neighbours 1 B at 1.38 Å, 2 Ni at 1.98–2.06 Å, 1 Li at 2.01 Å
O ×4 at 0.5910 0.3331 0.9082; neighbours 1 B at 1.39 Å, 2 Ni at 2.01–2.07 Å, 1 Li at 2.03 Å
O ×4 at 0.2199 0.8055 0.3281; neighbours 1 B at 1.38 Å, 1 Li at 1.87 Å, 2 Ni at 2.01–2.07 Å
O ×4 at 0.3117 0.0407 0.1334; neighbours 1 B at 1.36 Å, 2 Li at 1.92–2.01 Å, 1 Ni at 1.98 Å
O ×4 at 0.6866 0.0384 0.3850; neighbours 1 B at 1.37 Å, 2 Li at 1.87–2.00 Å, 1 Ni at 1.98 Å
Volume 55.1 Å³ per formula unit, formation energy -2.152 eV/atom

---

Mg6CuBiO8
Space group P4/mmm (No. 123), 16 atoms in the conventional cell
Cell: a = 4.401 Å, c = 8.873 Å
Mg ×1 at 0.5000 0.5000 0.0000; neighbours 6 O at 2.20–2.22 Å
Mg ×1 at 0.5000 0.5000 0.5000; neighbours 6 O at 2.20 Å
Mg ×4 at 0.0000 0.5000 0.2238; neighbours 6 O at 1.99–2.45 Å
Cu ×1 at 0.0000 0.0000 0.0000; neighbours 6 O at 2.16–2.20 Å
Bi ×1 at 0.0000 0.0000 0.5000; neighbours 6 O at 2.20–2.28 Å
O ×2 at 0.0000 0.0000 0.2431; neighbours 1 Cu at 2.16 Å, 4 Mg at 2.21 Å, 1 Bi at 2.28 Å
O ×2 at 0.5000 0.5000 0.2507; neighbours 6 Mg at 2.21 Å
O ×2 at 0.0000 0.5000 0.0000; neighbours 4 Mg at 1.99–2.20 Å, 2 Cu at 2.20 Å
O ×2 at 0.0000 0.5000 0.5000; neighbours 4 Mg at 2.20–2.45 Å, 2 Bi at 2.20 Å
Volume 171.8 Å³ per formula unit, formation energy -2.300 eV/atom